Relaxed crystal structures (calculated, ±5 kJ/mol per atom)

### CdH6C2N2I2O2
Space group P-1 (No. 2), 15 atoms in the conventional cell
Cell: a = 4.160 Å, b = 7.398 Å, c = 8.214 Å, α = 115.53 °, β = 95.04 °, γ = 95.42 °
Cd ×1; neighbours 2 O at 2.34 Å, 4 I at 2.90–2.97 Å
H ×2; neighbours 1 N at 1.02 Å
H ×2; neighbours 1 N at 1.01 Å
H ×2; neighbours 1 C at 1.09 Å
C ×2; neighbours 1 H at 1.09 Å, 1 O at 1.25 Å, 1 N at 1.32 Å
I ×2; neighbours 2 Cd at 2.90–2.97 Å
N ×2; neighbours 2 H at 1.01 Å, 1 C at 1.32 Å
O ×2; neighbours 1 C at 1.25 Å, 1 Cd at 2.34 Å
Volume 224.7 Å³ per formula unit, formation energy -840 kJ/mol

---

### LiFeO2
Space group I4_1/amd (No. 141), 16 atoms in the conventional cell
Cell: a = 4.030 Å, c = 8.620 Å
Li ×4; neighbours 6 O at 2.02–2.30 Å
Fe ×4; neighbours 6 O at 2.01 Å
O ×8; neighbours 3 Fe at 2.01 Å, 3 Li at 2.02–2.30 Å
Volume 35.0 Å³ per formula unit, formation energy -761 kJ/mol

---

### MgMoW2Te2Se2S2
Space group P3m1 (No. 156), 10 atoms in the conventional cell
Cell: a = 3.307 Å, c = 22.394 Å
Mg ×1; neighbours 1 Se at 2.91 Å, 1 Te at 3.11 Å
Te ×1; neighbours 3 W at 2.69 Å, 6 Te at 3.31 Å
Te ×1; neighbours 3 W at 2.68 Å, 1 Mg at 3.11 Å, 6 Te at 3.31 Å
Mo ×1; neighbours 6 S at 2.43 Å
W ×1; neighbours 6 Se at 2.53 Å
W ×1; neighbours 6 Te at 2.68 Å, 6 W at 3.31 Å
Se ×1; neighbours 3 W at 2.53 Å, 1 Mg at 2.91 Å
Se ×1; neighbours 3 W at 2.53 Å
S ×1; neighbours 3 Mo at 2.44 Å
S ×1; neighbours 3 Mo at 2.43 Å
Volume 212.0 Å³ per formula unit, formation energy -425 kJ/mol